Crystal structure (calculated, from a machine-learned potential, ±0.7 kcal/mol per atom)

### Na8Mg2Ta2Si5SO24
Space group P1 (No. 1), 126 atoms in the conventional cell
Cell: a = 8.973 Å, b = 8.990 Å, c = 21.777 Å, α = 89.98 °, β = 89.72 °, γ = 60.12 °
Na: neighbours 5 to 9 O at 2.21–3.04 Å
Mg: neighbours 6 O at 1.94–2.49 Å
Ta: neighbours 6 O at 1.85–2.28 Å
Si: neighbours 4 O at 1.57–1.75 Å
S: neighbours 4 O at 1.44–1.51 Å
O: neighbours 0 to 1 Si at 1.57–1.75 Å, 0 to 1 Mg at 1.94–2.49 Å, 0 to 3 Na at 2.21–3.04 Å, 0 to 1 Ta at 1.85–2.28 Å, 0 to 1 S at 1.44–1.51 Å
Volume 507.8 Å³ per formula unit, formation energy -2642 kcal/mol

Crystal structures (±0.03 eV per atom)

Na2Mg4Ta4Si3S9O48
Space group P1 (No. 1), 210 atoms in the conventional cell
Cell: a = 8.571 Å, b = 14.840 Å, c = 22.231 Å, α = 89.78 °, β = 89.98 °, γ = 89.92 °
Na: neighbours 5 to 7 O at 2.30–3.02 Å
Mg: neighbours 6 O at 1.85–2.25 Å
Ta: neighbours 6 O at 1.78–2.22 Å
Si: neighbours 4 O at 1.54–1.79 Å
S: neighbours 4 O at 1.42–1.56 Å
O: neighbours 0 to 1 S at 1.42–1.56 Å, 0 to 1 Mg at 1.85–2.25 Å, 0 to 1 Ta at 1.78–2.22 Å, 0 to 1 Si at 1.54–1.79 Å, 0 to 1 Na at 2.30–3.02 Å
Volume 942.6 Å³ per formula unit, formation energy -159.32 eV per formula unit

Na6Mg2Ta4Si6S3O36
Space group P3c1 (No. 158), 114 atoms in the conventional cell
Cell: a = 8.809 Å, c = 21.975 Å
Na ×6 at 0.3210 0.3577 0.9229; neighbours 8 O at 2.25–3.03 Å
Na ×2 at 0.3333 0.6667 0.4941; neighbours 6 O at 2.45–2.69 Å
Na ×2 at 0.0000 0.0000 0.8309; neighbours 6 O at 2.40–2.52 Å
Na ×2 at 0.6667 0.3333 0.1590; neighbours 6 O at 2.49 Å
Mg ×2 at 0.3333 0.6667 0.3541; neighbours 6 O at 2.01–2.07 Å
Mg ×2 at 0.0000 0.0000 0.6847; neighbours 6 O at 1.92–2.31 Å
Ta ×2 at 0.3333 0.6667 0.6403; neighbours 6 O at 1.86–2.11 Å
Ta ×2 at 0.0000 0.0000 0.9835; neighbours 6 O at 1.90–2.05 Å
Ta ×2 at 0.6667 0.3333 0.0199; neighbours 6 O at 1.92–1.98 Å
Ta ×2 at 0.6667 0.3333 0.3105; neighbours 6 O at 1.87–2.14 Å
Si ×6 at 0.2872 0.0064 0.5886; neighbours 4 O at 1.54–1.67 Å
Si ×6 at 0.9578 0.3279 0.9136; neighbours 4 O at 1.58–1.68 Å
S ×6 at 0.6233 0.6618 0.2525; neighbours 4 O at 1.44–1.51 Å
O ×6 at 0.5260 0.6439 0.3080; neighbours 1 S at 1.45 Å, 1 Mg at 2.07 Å, 1 Na at 2.68 Å
O ×6 at 0.1407 0.6608 0.6992; neighbours 1 S at 1.48 Å, 1 Ta at 2.11 Å
O ×6 at 0.2142 0.0389 0.6479; neighbours 1 Si at 1.54 Å, 1 Mg at 1.92 Å
O ×6 at 0.7949 0.9581 0.0265; neighbours 1 Si at 1.66 Å, 1 Ta at 1.90 Å, 1 Na at 2.66 Å
O ×6 at 0.8653 0.3789 0.9664; neighbours 1 Si at 1.61 Å, 1 Ta at 1.98 Å, 1 Na at 2.49 Å
O ×6 at 0.4692 0.3031 0.3524; neighbours 1 Si at 1.68 Å, 1 Ta at 1.87 Å, 1 Na at 3.03 Å
O ×6 at 0.3282 0.4822 0.4095; neighbours 1 Si at 1.58 Å, 1 Mg at 2.01 Å, 3 Na at 2.25–2.45 Å
O ×6 at 0.3199 0.8361 0.5938; neighbours 1 Si at 1.67 Å, 1 Ta at 1.86 Å, 1 Na at 2.69 Å
O ×6 at 0.0224 0.8170 0.7547; neighbours 1 S at 1.44 Å, 1 Mg at 2.31 Å, 1 Na at 2.40 Å
O ×6 at 0.9424 0.1383 0.9215; neighbours 1 Si at 1.62 Å, 1 Ta at 2.05 Å, 3 Na at 2.30–2.90 Å
O ×6 at 0.6941 0.1708 0.0707; neighbours 1 Si at 1.62 Å, 1 Ta at 1.92 Å, 1 Na at 2.49 Å
O ×6 at 0.6405 0.5002 0.2459; neighbours 1 S at 1.51 Å, 1 Ta at 2.14 Å, 1 Na at 2.49 Å
Volume 738.4 Å³ per formula unit, formation energy -151.48 eV per formula unit

NaMgTa3Si3S3O24
Space group P1 (No. 1), 105 atoms in the conventional cell
Cell: a = 8.679 Å, b = 8.688 Å, c = 22.326 Å, α = 89.56 °, β = 89.69 °, γ = 60.32 °
Na: neighbours 6 O at 2.16–3.01 Å
Mg: neighbours 6 O at 1.88–2.54 Å
Ta: neighbours 6 O at 1.80–2.20 Å
Si: neighbours 4 O at 1.54–1.71 Å
S: neighbours 4 O at 1.42–1.51 Å
O: neighbours 0 to 1 Si at 1.54–1.71 Å, 0 to 1 Ta at 1.80–2.20 Å, 0 to 1 S at 1.42–1.51 Å, 0 to 1 Mg at 1.88–2.54 Å, 0 to 1 Na at 2.16–3.01 Å
Volume 487.5 Å³ per formula unit, formation energy -87.78 eV per formula unit